# Crystal structures (calculated, machine-learned potential, ±6 kJ/mol per atom)

### Ba2Sm2Fe4O11
Space group Cmmm (No. 65), 38 atoms in the conventional cell
Cell: a = 7.923 Å, b = 15.391 Å, c = 3.873 Å
Ba ×4 at 0.7500 0.2500 0.0000; neighbours 12 O at 2.77–3.15 Å
Sm ×4 at 0.2298 0.5000 0.0000; neighbours 10 O at 2.52–2.66 Å
Fe ×4 at 0.5000 0.3763 0.5000; neighbours 5 O at 1.90–2.00 Å
Fe ×4 at 0.5000 0.1236 0.5000; neighbours 6 O at 1.90–2.08 Å
O ×8 at 0.7410 0.3966 0.5000; neighbours 2 Fe at 1.93–2.08 Å, 2 Sm at 2.52 Å, 2 Ba at 2.97 Å
O ×4 at 0.0000 0.2471 0.5000; neighbours 2 Fe at 1.90–1.99 Å, 4 Ba at 2.77 Å
O ×4 at 0.5000 0.4094 0.0000; neighbours 2 Fe at 2.00 Å, 2 Sm at 2.55 Å, 2 Ba at 3.15 Å
O ×4 at 0.0000 0.3828 0.0000; neighbours 2 Fe at 1.94 Å, 2 Sm at 2.56 Å, 2 Ba at 2.85 Å
O ×2 at 0.0000 0.5000 0.5000; neighbours 2 Fe at 1.90 Å, 4 Sm at 2.66 Å
Volume 236.1 Å³ per formula unit, formation energy -4785 kJ/mol

### TmNi2Ge2
Space group I4/mmm (No. 139), 10 atoms in the conventional cell
Cell: a = 3.985 Å, c = 9.801 Å
Tm ×2 at 0.5000 0.5000 0.5000; neighbours 10 Ge at 3.08–3.67 Å, 8 Ni at 3.16 Å, 4 Tm at 3.98 Å
Ni ×4 at 0.5000 0.0000 0.7500; neighbours 4 Ge at 2.33 Å, 4 Ni at 2.82 Å, 4 Tm at 3.16 Å
Ge ×4 at 0.0000 0.0000 0.6258; neighbours 4 Ni at 2.33 Å, 1 Ge at 2.47 Å, 5 Tm at 3.08–3.67 Å
Volume 77.8 Å³ per formula unit, formation energy -357 kJ/mol

### LiTl4Ni4O12
Space group P1 (No. 1), 21 atoms in the conventional cell
Cell: a = 5.463 Å, b = 5.463 Å, c = 7.448 Å, α = 89.39 °, β = 89.45 °, γ = 84.88 °
Li ×1 at 0.8099 0.6975 0.7506; neighbours 5 O at 1.77–2.45 Å
Tl ×1 at 0.5347 0.4894 0.2449; neighbours 8 O at 2.23–2.56 Å
Tl ×1 at 0.9881 0.0630 0.7662; neighbours 7 O at 2.05–3.12 Å
Tl ×1 at 0.4197 0.5014 0.7540; neighbours 8 O at 2.22–2.64 Å
Tl ×1 at 0.0411 0.0029 0.2571; neighbours 8 O at 2.15–2.86 Å
Ni ×1 at 0.9944 0.5033 0.0163; neighbours 6 O at 1.93–2.11 Å
Ni ×1 at 0.9797 0.5093 0.4902; neighbours 6 O at 1.83–1.96 Å
Ni ×1 at 0.4963 0.0052 0.4985; neighbours 6 O at 2.00–2.34 Å
Ni ×1 at 0.4994 0.9970 0.0011; neighbours 6 O at 1.89–2.16 Å
O ×1 at 0.2888 0.3315 0.4487; neighbours 2 Ni at 1.90–2.06 Å, 3 Tl at 2.23–2.76 Å
O ×1 at 0.3208 0.3093 0.0357; neighbours 2 Ni at 1.91–2.00 Å, 4 Tl at 2.24–3.12 Å
O ×1 at 0.1404 0.8056 0.5483; neighbours 2 Ni at 1.96–2.34 Å, 3 Tl at 2.26–2.64 Å, 1 Li at 2.45 Å
O ×1 at 0.8020 0.2257 0.4415; neighbours 2 Ni at 1.94–2.18 Å, 3 Tl at 2.19–2.74 Å
O ×1 at 0.8138 0.1914 0.0552; neighbours 2 Ni at 2.06–2.14 Å, 3 Tl at 2.15–2.56 Å
O ×1 at 0.9321 0.6160 0.2587; neighbours 2 Ni at 1.83–1.93 Å, 2 Tl at 2.25–2.34 Å
O ×1 at 0.1853 0.8011 0.9373; neighbours 2 Ni at 2.09–2.16 Å, 3 Tl at 2.13–2.72 Å
O ×1 at 0.0267 0.4319 0.7390; neighbours 1 Li at 1.79 Å, 2 Ni at 1.91–2.11 Å, 2 Tl at 2.05–2.22 Å
O ×1 at 0.5646 0.0911 0.7558; neighbours 2 Ni at 1.93–2.02 Å, 2 Tl at 2.31 Å, 1 Li at 2.43 Å
O ×1 at 0.6632 0.6814 0.9631; neighbours 1 Li at 1.77 Å, 2 Ni at 1.89–2.02 Å, 2 Tl at 2.34–2.46 Å
O ×1 at 0.4355 0.9028 0.2437; neighbours 2 Ni at 1.91–2.02 Å, 2 Tl at 2.18–2.28 Å
O ×1 at 0.6590 0.6682 0.5441; neighbours 1 Li at 1.77 Å, 2 Ni at 1.93–2.00 Å, 2 Tl at 2.26–2.56 Å
Volume 221.4 Å³ per formula unit, formation energy -1874 kJ/mol

### Ba2ZnSb2
Space group Ibam (No. 72), 20 atoms in the conventional cell
Cell: a = 7.158 Å, b = 14.082 Å, c = 6.920 Å
Ba ×8 at 0.2973 0.8631 0.5000; neighbours 2 Zn at 3.35 Å, 6 Sb at 3.54–3.62 Å, 9 Ba at 4.52–5.18 Å
Zn ×4 at 0.0000 0.0000 0.7500; neighbours 4 Sb at 2.76 Å, 4 Ba at 3.35 Å
Sb ×8 at 0.2936 0.6111 0.5000; neighbours 2 Zn at 2.76 Å, 6 Ba at 3.54–3.62 Å
Volume 174.4 Å³ per formula unit, formation energy -512 kJ/mol

### Pa3Tl
Space group I4/mmm (No. 139), 8 atoms in the conventional cell
Cell: a = 4.634 Å, c = 9.338 Å
Pa ×4 at 0.0000 0.5000 0.2500; neighbours 14 Pa at 3.28–4.67 Å, 4 Tl at 3.29 Å
Pa ×2 at 0.5000 0.5000 0.0000; neighbours 4 Tl at 3.28 Å, 12 Pa at 3.29–4.63 Å
Tl ×2 at 0.5000 0.5000 0.5000; neighbours 12 Pa at 3.28 Å
Volume 100.3 Å³ per formula unit, formation energy -8 kJ/mol

### Na5LiMo9O30
Space group Fdd2 (No. 43), 360 atoms in the conventional cell
Cell: a = 7.199 Å, b = 37.033 Å, c = 17.781 Å
Na ×16 at 0.7358 0.3480 0.9488; neighbours 6 O at 2.32–2.47 Å
Na ×16 at 0.7549 0.4528 0.9473; neighbours 6 O at 2.32–2.54 Å
Na ×8 at 0.5000 0.0000 0.7005; neighbours 6 O at 2.30–2.50 Å
Li ×8 at 0.5000 0.5000 0.7959; neighbours 6 O at 1.98–2.28 Å
Mo ×16 at 0.2042 0.4544 0.8563; neighbours 6 O at 1.73–2.41 Å
Mo ×16 at 0.7869 0.3494 0.5433; neighbours 6 O at 1.71–2.50 Å
Mo ×16 at 0.4444 0.3992 0.6064; neighbours 6 O at 1.70–2.42 Å
Mo ×16 at 0.7844 0.4521 0.5341; neighbours 6 O at 1.72–2.26 Å
Mo ×8 at 0.5000 0.5000 0.6296; neighbours 6 O at 1.71–2.20 Å
O ×16 at 0.7049 0.4981 0.5379; neighbours 2 Mo at 1.80–2.20 Å, 1 Na at 2.44 Å
O ×16 at 0.9504 0.3514 0.6129; neighbours 1 Mo at 1.71 Å, 2 Na at 2.43–2.54 Å
O ×16 at 0.2864 0.3995 0.5351; neighbours 1 Mo at 1.70 Å, 2 Na at 2.47–2.53 Å
O ×16 at 0.2798 0.3986 0.8537; neighbours 3 Mo at 1.87–2.14 Å
O ×16 at 0.0456 0.4498 0.7842; neighbours 1 Mo at 1.73 Å, 2 Na at 2.37–2.40 Å
O ×16 at 0.4538 0.4474 0.7988; neighbours 2 Mo at 1.84–2.08 Å, 1 Li at 1.98 Å
O ×16 at 0.7588 0.0001 0.8583; neighbours 1 Mo at 1.74 Å, 1 Li at 2.06 Å, 1 Na at 2.36 Å
O ×16 at 0.4305 0.4496 0.9556; neighbours 2 Mo at 1.75–2.41 Å, 1 Na at 2.34 Å
O ×16 at 0.4147 0.3499 0.9594; neighbours 2 Mo at 1.75–2.42 Å, 1 Na at 2.32 Å
O ×16 at 0.9329 0.4498 0.6101; neighbours 1 Mo at 1.72 Å, 2 Na at 2.40–2.50 Å
O ×16 at 0.5265 0.4493 0.6021; neighbours 3 Mo at 1.95–2.22 Å
O ×16 at 0.7008 0.3997 0.5456; neighbours 3 Mo at 1.96–2.14 Å
O ×16 at 0.0588 0.3500 0.9374; neighbours 2 Mo at 1.74–2.50 Å, 1 Na at 2.34 Å
O ×16 at 0.0747 0.4466 0.9404; neighbours 2 Mo at 1.79–2.26 Å, 1 Na at 2.32 Å
O ×16 at 0.1818 0.0038 0.6910; neighbours 1 Mo at 1.71 Å, 1 Li at 2.28 Å, 1 Na at 2.30 Å
Volume 592.6 Å³ per formula unit, formation energy -9121 kJ/mol